Relaxed crystal structures (calculated, ±3 kJ/mol per atom)

### Na10Ga7TaP12O48
Space group P1 (No. 1), 234 atoms in the conventional cell
Cell: a = 8.594 Å, b = 14.879 Å, c = 21.362 Å, α = 90.03 °, β = 90.03 °, γ = 90.00 °
Na: neighbours 6 to 9 O at 2.27–3.02 Å
Ta: neighbours 6 O at 1.91–1.99 Å
Ga: neighbours 6 O at 1.88–2.06 Å
P: neighbours 4 O at 1.50–1.58 Å
O: neighbours 1 P at 1.50–1.58 Å, 0 to 1 Ta at 1.91–1.99 Å, 0 to 1 Ga at 1.88–2.06 Å, 0 to 3 Na at 2.27–3.02 Å
Volume 910.5 Å³ per formula unit, formation energy -19093 kJ/mol

### Na2Ga3Ta5P12O48
Space group P1 (No. 1), 210 atoms in the conventional cell
Cell: a = 8.562 Å, b = 14.833 Å, c = 21.867 Å, α = 89.99 °, β = 89.97 °, γ = 90.00 °
Na: neighbours 6 O at 2.32–2.68 Å
Ta: neighbours 6 O at 1.89–2.02 Å
Ga: neighbours 6 O at 1.90–1.99 Å
P: neighbours 4 O at 1.48–1.59 Å
O: neighbours 1 P at 1.48–1.59 Å, 0 to 1 Ga at 1.90–1.99 Å, 0 to 1 Ta at 1.89–2.02 Å, 0 to 1 Na at 2.32–2.68 Å
Volume 925.6 Å³ per formula unit, formation energy -18098 kJ/mol

### Na2GaTiP3O12
Space group Cc (No. 9), 76 atoms in the conventional cell
Cell: a = 14.840 Å, b = 8.511 Å, c = 8.657 Å, β = 124.25 °
Na ×4 at 0.0021 0.6080 0.7514
Na ×4 at 0.7503 0.7497 0.4933
Ti ×4 at 0.8947 0.7560 0.9386
Ga ×4 at 0.1032 0.2476 0.0600
P ×4 at 0.1420 0.3920 0.7412
P ×4 at 0.0031 0.9580 0.7553
P ×4 at 0.8560 0.3891 0.7609
O ×4 at 0.1254 0.3641 0.8963
O ×4 at 0.0643 0.0568 0.9280
O ×4 at 0.9541 0.3300 0.9458
O ×4 at 0.8731 0.6446 0.1023
O ×4 at 0.9393 0.9380 0.0777
O ×4 at 0.0440 0.6719 0.0542
O ×4 at 0.7547 0.6856 0.2273
O ×4 at 0.0822 0.1506 0.2480
O ×4 at 0.1511 0.4304 0.2322
O ×4 at 0.2438 0.3121 0.7734
O ×4 at 0.9163 0.8543 0.7512
O ×4 at 0.8505 0.5698 0.7630
Volume 225.9 Å³ per formula unit, formation energy -4873 kJ/mol

### Na3YGaP3O12
Space group P1 (No. 1), 120 atoms in the conventional cell
Cell: a = 8.777 Å, b = 8.849 Å, c = 21.843 Å, α = 90.56 °, β = 90.22 °, γ = 119.54 °
Na: neighbours 6 to 9 O at 2.26–3.05 Å
Y: neighbours 6 to 7 O at 2.10–2.87 Å
Ga: neighbours 5 to 6 O at 1.86–2.17 Å
P: neighbours 4 O at 1.51–1.58 Å
O: neighbours 1 P at 1.51–1.58 Å, 0 to 1 Y at 2.10–2.87 Å, 0 to 3 Na at 2.26–3.05 Å, 0 to 1 Ga at 1.86–2.17 Å
Volume 246.0 Å³ per formula unit, formation energy -5323 kJ/mol

### Na4ZnGaP3O12
Space group R3c (No. 161), 126 atoms in the conventional cell
Cell: a = 8.837 Å, c = 20.957 Å
Na ×18 at 0.6382 0.0067 0.2478
Na ×6 at 0.3333 0.6667 0.1636
Zn ×6 at 0.3333 0.6667 0.0172
Ga ×6 at 0.3333 0.6667 0.3142
P ×18 at 0.2921 0.9917 0.2511
O ×18 at 0.5366 0.6673 0.9779
O ×18 at 0.1267 0.6407 0.3581
O ×18 at 0.3458 0.4865 0.0831
O ×18 at 0.3093 0.8253 0.2503
Volume 236.2 Å³ per formula unit, formation energy -5000 kJ/mol
Same arrangement of atoms: Na4YNbSi3O12, Na4ScTaSi3O12, Na4CaGaP3O12, Na4InTaSi3O12

### Na5Ga3ZrP6O24
Space group P1 (No. 1), 117 atoms in the conventional cell
Cell: a = 8.647 Å, b = 8.648 Å, c = 21.634 Å, α = 90.17 °, β = 90.02 °, γ = 119.94 °
Na: neighbours 5 to 9 O at 2.27–3.03 Å
Zr: neighbours 6 O at 2.00–2.12 Å
Ga: neighbours 6 O at 1.86–2.09 Å
P: neighbours 4 O at 1.50–1.57 Å
O: neighbours 1 P at 1.50–1.57 Å, 0 to 1 Ga at 1.86–2.09 Å, 0 to 3 Na at 2.27–3.03 Å, 0 to 1 Zr at 2.00–2.12 Å
Volume 467.3 Å³ per formula unit, formation energy -9859 kJ/mol

### Na3GaZr3P6O24
Space group P1 (No. 1), 111 atoms in the conventional cell
Cell: a = 8.743 Å, b = 8.751 Å, c = 22.251 Å, α = 90.23 °, β = 90.02 °, γ = 119.82 °
Na: neighbours 6 to 8 O at 2.31–2.79 Å
Zr: neighbours 6 O at 1.99–2.13 Å
Ga: neighbours 6 O at 1.90–2.07 Å
P: neighbours 4 O at 1.50–1.56 Å
O: neighbours 1 P at 1.50–1.56 Å, 0 to 1 Ga at 1.90–2.07 Å, 0 to 2 Na at 2.31–2.79 Å, 0 to 1 Zr at 1.99–2.13 Å
Volume 492.3 Å³ per formula unit, formation energy -10320 kJ/mol

### NaGaS2O8
Space group C2/m (No. 12), 24 atoms in the conventional cell
Cell: a = 7.844 Å, b = 5.094 Å, c = 7.021 Å, β = 92.17 °
Na ×2 at 0.5000 0.5000 0.5000
Ga ×2 at 0.0000 0.0000 0.0000
S ×4 at 0.3626 0.0000 0.2186
O ×4 at 0.2859 0.0000 0.4002
O ×8 at 0.4733 0.2363 0.2020
O ×4 at 0.2415 0.0000 0.0534
Volume 140.2 Å³ per formula unit, formation energy -2163 kJ/mol